Relaxed crystal structure (calculated, from a machine-learned potential, ±0.05 eV per atom)

### MgMn10N8
Space group C2/m (No. 12), 38 atoms in the conventional cell
Cell: a = 14.841 Å, b = 4.101 Å, c = 6.597 Å, β = 106.09 °
Mg ×2 at 0.5000 0.0000 0.0000; neighbours 4 N at 2.13–2.15 Å
Mn ×4 at 0.2242 0.0000 0.6427; neighbours 3 N at 1.98–2.10 Å
Mn ×4 at 0.0453 0.0000 0.7232; neighbours 5 N at 2.05–2.15 Å
Mn ×4 at 0.3183 0.0000 0.0857; neighbours 5 N at 2.01–2.13 Å
Mn ×4 at 0.4063 0.0000 0.5419; neighbours 5 N at 2.02–2.14 Å
Mn ×4 at 0.1436 0.0000 0.1933; neighbours 4 N at 1.99–2.05 Å
N ×4 at 0.0955 0.0000 0.4467; neighbours 6 Mn at 1.99–2.15 Å
N ×4 at 0.1798 0.0000 0.9181; neighbours 6 Mn at 2.03–2.10 Å
N ×4 at 0.3586 0.0000 0.8001; neighbours 5 Mn at 1.98–2.13 Å, 1 Mg at 2.15 Å
N ×4 at 0.4506 0.0000 0.2738; neighbours 5 Mn at 2.01–2.14 Å, 1 Mg at 2.13 Å
Volume 192.9 Å³ per formula unit, formation energy -7.33 eV per formula unit